Reactions of solids, 0 K (calculated, from a machine-learned potential)

3 CdTe + 2 GaCl3 → 3 CdCl2 + Ga2Te3
Formation energies (kJ/mol): CdTe -102.529; GaCl3 -522.067; CdCl2 -394.332; Ga2Te3 -197.245.
ΔE = 3×(-394.332) + 1×(-197.245) − 3×(-102.529) − 2×(-522.067) ≈ -29 ± 40 kJ/mol

3 MgCl2 + Lu2Te3 → 3 MgTe + 2 LuCl3
Formation energies (kJ/mol): MgCl2 -644; Lu2Te3 -761; MgTe -208; LuCl3 -953.
ΔE = 3×(-208) + 2×(-953) − 3×(-644) − 1×(-761) = 163 ± 40 kJ/mol

3 LiI + YF3 → 3 LiF + YI3
Formation energies (kJ/mol): LiI -272.1; YF3 -1734.3; LiF -619.8; YI3 -631.4.
ΔE = 3×(-619.8) + 1×(-631.4) − 3×(-272.1) − 1×(-1734.3) ≈ 60 ± 7 kJ/mol

3 K2O + 2 AlF3 → 6 KF + Al2O3
Formation energies (kJ/mol): K2O -350; AlF3 -1515; KF -568; Al2O3 -1685.
ΔE = 6×(-568) + 1×(-1685) − 3×(-350) − 2×(-1515) = -1013 ± 30 kJ/mol

Li2Se + ZnI2 → 2 LiI + ZnSe
Formation energies (kJ/mol): Li2Se -421; ZnI2 -217; LiI -272; ZnSe -178.
ΔE = 2×(-272) + 1×(-178) − 1×(-421) − 1×(-217) = -84 ± 17 kJ/mol

3 MgSe + 2 LaF3 → 3 MgF2 + La2Se3
Formation energies (kJ/mol): MgSe -293.7; LaF3 -1724.6; MgF2 -1127.3; La2Se3 -1111.0.
ΔE = 3×(-1127.3) + 1×(-1111.0) − 3×(-293.7) − 2×(-1724.6) ≈ -163 ± 40 kJ/mol

Cs2Se + ZnTe → Cs2Te + ZnSe
Formation energies (kJ/mol): Cs2Se -374; ZnTe -117; Cs2Te -355; ZnSe -178.
ΔE = 1×(-355) + 1×(-178) − 1×(-374) − 1×(-117) = -42 ± 14 kJ/mol

4 GaF3 + 3 ZrSe2 → 2 Ga2Se3 + 3 ZrF4
Formation energies (kJ/mol): GaF3 -1135.1; ZrSe2 -440.3; Ga2Se3 -358.1; ZrF4 -1918.8.
ΔE = 2×(-358.1) + 3×(-1918.8) − 4×(-1135.1) − 3×(-440.3) ≈ -611 ± 70 kJ/mol

2 YN + Lu2O3 → Y2O3 + 2 LuN
Formation energies (kJ/mol): YN -371.9; Lu2O3 -1917.4; Y2O3 -1923.9; LuN -386.6.
ΔE = 1×(-1923.9) + 2×(-386.6) − 2×(-371.9) − 1×(-1917.4) ≈ -36 ± 30 kJ/mol

3 K2O + Al2Se3 → 3 K2Se + Al2O3
Formation energies (kJ/mol): K2O -350.1; Al2Se3 -508.5; K2Se -370.7; Al2O3 -1684.9.
ΔE = 3×(-370.7) + 1×(-1684.9) − 3×(-350.1) − 1×(-508.5) ≈ -1238 ± 40 kJ/mol

2 Ga2O3 + 3 HfSe2 -> 2 Ga2Se3 + 3 HfO2   -132 ± 13 kcal/mol
2 ScBr3 + Lu2Te3 -> Sc2Te3 + 2 LuBr3   -10 ± 9 kcal/mol
Al2Te3 + Sc2S3 -> Al2S3 + Sc2Te3   3 ± 7 kcal/mol
BeTe + CdSe -> BeSe + CdTe   -13 ± 3 kcal/mol